Relaxed crystal structures (calculated, machine-learned potential, ±0.9 kcal/mol per atom)

MgWO6
Space group P2_1/c (No. 14), 32 atoms in the conventional cell
Cell: a = 5.868 Å, b = 10.486 Å, c = 8.411 Å, β = 90.68 °
Mg ×4 at 0.4665 0.4986 0.6803; neighbours 5 O at 1.93–2.51 Å
W ×4 at 0.6589 0.7853 0.4963; neighbours 4 O at 1.72–1.85 Å
O ×4 at 0.6289 0.6442 0.1874; neighbours 1 W at 1.78 Å, 1 Mg at 1.95 Å
O ×4 at 0.5215 0.6156 0.8539; neighbours 1 W at 1.77 Å, 1 Mg at 1.93 Å
O ×4 at 0.0538 0.2793 0.0430; neighbours 1 W at 1.72 Å
O ×4 at 0.5452 0.6210 0.5073; neighbours 1 W at 1.85 Å, 2 Mg at 2.00–2.02 Å
O ×4 at 0.9564 0.0365 0.8244; neighbours 1 O at 1.20 Å, 1 Mg at 2.51 Å
O ×4 at 0.9038 0.4602 0.7185; neighbours 1 O at 1.20 Å
Volume 129.4 Å³ per formula unit, formation energy -333 kcal/mol

Li3MnVP3O12
Space group Pc (No. 7), 80 atoms in the conventional cell
Cell: a = 8.290 Å, b = 8.671 Å, c = 12.172 Å, β = 91.67 °
Li ×2 at 0.0060 0.0436 0.0021; neighbours 6 O at 2.02–2.49 Å
Li ×2 at 0.0050 0.1075 0.7363; neighbours 5 O at 2.04–2.18 Å
Li ×2 at 0.1990 0.8133 0.9407; neighbours 4 O at 2.02–2.08 Å
Li ×2 at 0.5373 0.5502 0.9857; neighbours 4 O at 1.97–2.45 Å
Li ×2 at 0.5028 0.3878 0.7387; neighbours 5 O at 2.01–2.48 Å
Li ×2 at 0.7147 0.7974 0.5566; neighbours 5 O at 2.04–2.47 Å
Mn ×2 at 0.2887 0.9960 0.6463; neighbours 6 O at 1.87–2.28 Å
Mn ×2 at 0.7917 0.5065 0.6480; neighbours 6 O at 1.83–2.14 Å
V ×2 at 0.2195 0.4934 0.8583; neighbours 6 O at 1.91–2.03 Å
V ×2 at 0.7228 0.9977 0.8568; neighbours 6 O at 1.93–2.07 Å
P ×2 at 0.0057 0.7989 0.7468; neighbours 4 O at 1.51–1.56 Å
P ×2 at 0.1548 0.3616 0.6091; neighbours 4 O at 1.52–1.54 Å
P ×2 at 0.3384 0.1366 0.8945; neighbours 4 O at 1.51–1.56 Å
P ×2 at 0.5100 0.7007 0.7550; neighbours 4 O at 1.50–1.57 Å
P ×2 at 0.6570 0.1375 0.6083; neighbours 4 O at 1.52–1.54 Å
P ×2 at 0.8385 0.3596 0.8926; neighbours 4 O at 1.50–1.56 Å
O ×2 at 0.0040 0.4294 0.8859; neighbours 1 P at 1.50 Å, 1 V at 1.91 Å
O ×2 at 0.0804 0.9032 0.6570; neighbours 1 P at 1.56 Å, 1 Mn at 1.91 Å, 2 Li at 2.02–2.12 Å
O ×2 at 0.1295 0.6957 0.8037; neighbours 1 P at 1.51 Å, 1 V at 2.01 Å, 1 Li at 2.02 Å
O ×2 at 0.1126 0.1892 0.5990; neighbours 1 P at 1.54 Å, 3 Li at 2.04–2.49 Å, 1 Mn at 2.28 Å
O ×2 at 0.2627 0.3979 0.7099; neighbours 1 P at 1.53 Å, 1 Li at 2.01 Å, 1 V at 2.03 Å
O ×2 at 0.2585 0.0354 0.9836; neighbours 1 P at 1.56 Å, 1 Mn at 2.01 Å, 2 Li at 2.05–2.11 Å
O ×2 at 0.2488 0.3995 0.5057; neighbours 1 P at 1.53 Å, 1 V at 2.03 Å, 2 Li at 2.05–2.45 Å
O ×2 at 0.2451 0.0884 0.7892; neighbours 1 P at 1.53 Å, 1 Mn at 1.96 Å, 1 Li at 2.08 Å
O ×2 at 0.3161 0.3078 0.9207; neighbours 1 P at 1.53 Å, 1 V at 1.94 Å
O ×2 at 0.3900 0.7981 0.6926; neighbours 1 P at 1.50 Å, 1 Mn at 1.98 Å
O ×2 at 0.4396 0.5859 0.8383; neighbours 1 P at 1.55 Å, 2 Li at 1.97–2.18 Å, 1 V at 2.01 Å
O ×2 at 0.4774 0.1074 0.6241; neighbours 1 P at 1.53 Å, 1 Mn at 1.87 Å
O ×2 at 0.5179 0.1089 0.8863; neighbours 1 P at 1.51 Å, 1 V at 1.99 Å
O ×2 at 0.5852 0.5948 0.6658; neighbours 1 P at 1.57 Å, 1 Mn at 1.89 Å, 2 Li at 2.12–2.47 Å
O ×2 at 0.6316 0.7989 0.8193; neighbours 1 P at 1.52 Å, 1 V at 1.93 Å
O ×2 at 0.6689 0.3086 0.5821; neighbours 1 P at 1.52 Å, 2 Li at 2.00–2.48 Å, 1 Mn at 2.14 Å
O ×2 at 0.7542 0.0909 0.7129; neighbours 1 P at 1.54 Å, 1 V at 1.95 Å, 1 Li at 2.09 Å
O ×2 at 0.7403 0.4162 0.9897; neighbours 1 P at 1.54 Å, 2 Li at 2.04 Å, 1 Mn at 2.07 Å
O ×2 at 0.7307 0.0346 0.5196; neighbours 1 P at 1.54 Å, 1 V at 2.00 Å, 2 Li at 2.11–2.40 Å
O ×2 at 0.7402 0.3934 0.7878; neighbours 1 P at 1.52 Å, 1 Mn at 2.02 Å, 1 Li at 2.04 Å
O ×2 at 0.8601 0.1833 0.9115; neighbours 1 P at 1.56 Å, 2 Li at 2.02–2.17 Å, 1 V at 2.07 Å
O ×2 at 0.8683 0.7201 0.6841; neighbours 1 P at 1.52 Å, 1 Mn at 2.00 Å, 1 Li at 2.09 Å
O ×2 at 0.9473 0.9088 0.8378; neighbours 1 P at 1.55 Å, 1 V at 2.03 Å, 2 Li at 2.18–2.36 Å
O ×2 at 0.9993 0.4527 0.6173; neighbours 1 P at 1.52 Å, 1 Mn at 1.83 Å
Volume 218.6 Å³ per formula unit, formation energy -1165 kcal/mol

AcBr3
Space group P6_3/m (No. 176), 8 atoms in the conventional cell
Cell: a = 8.036 Å, c = 4.674 Å
Ac ×2 at 0.6667 0.3333 0.7500; neighbours 9 Br at 3.17 Å
Br ×6 at 0.6163 0.7021 0.7500; neighbours 3 Ac at 3.17 Å
Volume 130.7 Å³ per formula unit, formation energy -220 kcal/mol
Same arrangement of atoms: PrCl3, TbCl3, LaCl3, CeCl3

ZnLa2CrO6
Space group P-1 (No. 2), 10 atoms in the conventional cell
Cell: a = 5.424 Å, b = 5.480 Å, c = 5.495 Å, α = 60.28 °, β = 89.98 °, γ = 61.07 °
La ×2 at 0.2564 0.4937 0.7576; neighbours 12 O at 2.39–3.18 Å
Zn ×1 at 0.5000 0.0000 0.5000; neighbours 6 O at 2.05–2.07 Å
Cr ×1 at 0.0000 0.0000 0.0000; neighbours 6 O at 1.88–1.95 Å
O ×2 at 0.2725 0.5135 0.1928; neighbours 1 Cr at 1.95 Å, 1 Zn at 2.05 Å, 4 La at 2.45–3.05 Å
O ×2 at 0.8409 0.9278 0.3157; neighbours 1 Cr at 1.89 Å, 1 Zn at 2.07 Å, 4 La at 2.39–3.18 Å
O ×2 at 0.7069 0.0134 0.8018; neighbours 1 Cr at 1.88 Å, 1 Zn at 2.05 Å, 4 La at 2.47–3.09 Å
Volume 117.8 Å³ per formula unit, formation energy -674 kcal/mol

* * *

Crystal structures of Li4MnW3O12 (±13 kJ/mol)

A) P1, 220.1 Å³ per formula unit, relative energy 0.0 kJ/mol; a = 4.948 Å, b = 4.992 Å, c = 8.909 Å, α = 89.8 °, β = 89.7 °, γ = 89.9 °
   Li: 4 to 6 O at 1.84–2.25 Å
   Mn: 6 O at 2.10–2.32 Å
   W: 6 O at 1.78–2.26 Å
   O: 1 to 2 W at 1.78–2.26 Å, 0 to 1 Mn at 2.10–2.32 Å, 1 to 2 Li at 1.84–2.25 Å
B) P1, 207.8 Å³ per formula unit, relative energy 22.7 kJ/mol; a = 5.104 Å, b = 5.484 Å, c = 7.455 Å, α = 95.1 °, β = 90.4 °, γ = 90.5 °
   Li: 5 to 6 O at 1.90–2.48 Å
   Mn: 6 O at 2.05–2.23 Å
   W: 6 O at 1.78–2.29 Å
   O: 1 to 2 W at 1.78–2.29 Å, 1 to 3 Li at 1.90–2.48 Å, 0 to 1 Mn at 2.05–2.23 Å

* * *

Crystal structures of Mg2MnWO6 (±1.5 kcal/mol)

a) R3, 107.7 Å³ per formula unit, energy above the lowest 0.0 kcal/mol
   Mg: 6 O at 1.99–2.20 Å
   Mg: 6 O at 2.08–2.12 Å
   Mn: 6 O at 2.05–2.33 Å
   W: 6 O at 1.86–1.99 Å
   O: 1 W at 1.86 Å, 2 Mg at 2.08–2.20 Å, 1 Mn at 2.33 Å
   O: 2 Mg at 1.99–2.12 Å, 1 W at 1.99 Å, 1 Mn at 2.05 Å

b) P2_1/c, 105.5 Å³ per formula unit, energy above the lowest 12.3 kcal/mol
   Mg: 6 O at 2.03–2.48 Å
   Mn: 6 O at 2.04–2.25 Å
   W: 6 O at 1.89–1.94 Å
   O: 1 W at 1.92 Å, 2 Mg at 2.05–2.48 Å, 1 Mn at 2.21 Å
   O: 1 W at 1.89 Å, 2 Mg at 2.03–2.41 Å, 1 Mn at 2.04 Å
   O: 1 W at 1.94 Å, 2 Mg at 2.04–2.06 Å, 1 Mn at 2.25 Å

* * *

Crystal structures of MnWO4 (±0.9 kcal/mol)

1) C2, 79.6 Å³ per formula unit, relative energy 16.5 kcal/mol; a = 5.506 Å, b = 5.499 Å, c = 5.847 Å, β = 116.0 °
   Mn (0.500, 0.475, 0.500): 6 O at 2.09–2.52 Å
   W (0.500, 0.797, 0.000): 6 O at 1.79–2.12 Å
   O (0.329, 0.730, 0.651): 1 W at 1.87 Å, 2 Mn at 2.09–2.11 Å
   O (0.243, 0.008, 0.978): 2 W at 1.79–2.12 Å, 1 Mn at 2.52 Å

2) P2/c, 68.7 Å³ per formula unit, relative energy 0.0 kcal/mol; a = 4.807 Å, b = 5.743 Å, c = 4.977 Å, β = 91.0 °
   Mn (0.500, 0.316, 0.250): 6 O at 2.09–2.26 Å
   W (0.000, 0.819, 0.250): 6 O at 1.79–2.13 Å
   O (0.748, 0.625, 0.106): 1 W at 1.79 Å, 2 Mn at 2.15–2.26 Å
   O (0.789, 0.103, 0.058): 2 W at 1.91–2.13 Å, 1 Mn at 2.09 Å

* * *

Crystal structures of Mg6WMn (±5 kJ/mol)

A) Amm2, 155.7 Å³ per formula unit, energy above the lowest 25.7 kJ/mol; a = 4.878 Å, b = 5.953 Å, c = 10.721 Å
   Mg (0.500, 0.250, 0.421): 8 Mg at 2.98–3.05 Å, 2 Mn at 3.02–3.11 Å, 2 W at 3.05–3.08 Å
   Mg (0.000, 0.740, 0.087): 8 Mg at 2.86–3.23 Å, 2 W at 2.97 Å, 2 Mn at 3.01 Å
   Mg (0.000, 0.000, 0.322): 2 Mn at 2.95 Å, 10 Mg at 2.96–3.18 Å
   Mg (0.000, 0.500, 0.322): 10 Mg at 2.90–3.23 Å, 2 W at 2.91 Å
   Mn (0.500, 0.000, 0.167): 10 Mg at 2.95–3.11 Å, 2 W at 2.98 Å
   W (0.500, 0.500, 0.173): 10 Mg at 2.91–3.08 Å, 2 Mn at 2.98 Å

B) Amm2, 154.2 Å³ per formula unit, energy above the lowest 0.0 kJ/mol; a = 4.801 Å, b = 5.962 Å, c = 10.775 Å
   Mg (0.000, 0.262, 0.081): 8 Mg at 2.84–3.13 Å, 2 Mn at 2.84–3.32 Å, 2 W at 3.00 Å
   Mg (0.000, 0.000, 0.328): 10 Mg at 2.94–3.08 Å, 2 Mn at 2.99 Å
   Mg (0.500, 0.745, 0.422): 8 Mg at 2.92–3.12 Å, 2 W at 2.94–3.22 Å, 2 Mn at 3.06 Å
   Mg (0.500, 0.000, 0.170): 10 Mg at 2.94–3.12 Å, 2 W at 2.99 Å
   Mn (0.000, 0.500, 0.310): 2 W at 2.75 Å, 10 Mg at 2.84–3.32 Å
   W (0.500, 0.500, 0.185): 2 Mn at 2.75 Å, 10 Mg at 2.94–3.22 Å

* * *

Crystal structures of MgMo2WSe4S2 (±1.5 kcal/mol)

1) P-6m2, 195.8 Å³ per formula unit, relative energy 0.0 kcal/mol; a = 3.230 Å, c = 21.665 Å
   Mg: 2 Se at 2.84 Å
   Mo: 6 Se at 2.51 Å
   W: 6 S at 2.42 Å
   Se: 3 Mo at 2.51 Å, 0 to 1 Mg at 2.84 Å
   S: 3 W at 2.42 Å

2) Cm, 300.8 Å³ per formula unit, relative energy 11.8 kcal/mol; a = 5.606 Å, b = 3.234 Å, c = 33.260 Å, β = 94.0 °
   Mg: 1 S at 2.67 Å
   Mo: 0 to 6 Se at 2.51 Å, 0 to 6 S at 2.41 Å
   W: 6 Se at 2.52 Å
   Se: 0 to 3 Mo at 2.51 Å, 0 to 3 W at 2.52 Å
   S: 3 Mo at 2.41 Å, 0 to 1 Mg at 2.67 Å

3) P3m1, 196.3 Å³ per formula unit, relative energy 5.3 kcal/mol; a = 3.233 Å, c = 21.686 Å
   Mg: 2 Se at 2.84–2.90 Å
   Mo: 0 to 6 Se at 2.51 Å, 0 to 6 S at 2.42 Å
   W: 6 Se at 2.52 Å
   Se: 0 to 3 Mo at 2.51 Å, 0 to 1 Mg at 2.84–2.90 Å, 0 to 3 W at 2.52 Å
   S: 3 Mo at 2.42 Å

4) P1, 296.2 Å³ per formula unit, relative energy 8.6 kcal/mol; a = 3.240 Å, b = 3.240 Å, c = 32.615 Å, α = 89.8 °, β = 87.6 °, γ = 60.0 °
   Mg: 1 S at 2.67 Å, 1 Se at 2.83 Å
   Mo: 0 to 6 Se at 2.51 Å, 0 to 6 S at 2.42 Å
   W: 6 Se at 2.52 Å
   Se: 0 to 3 Mo at 2.51 Å, 0 to 3 W at 2.52 Å, 0 to 1 Mg at 2.83 Å
   S: 3 Mo at 2.42 Å, 0 to 1 Mg at 2.67 Å

5) Amm2, 195.8 Å³ per formula unit, relative energy 0.0 kcal/mol; a = 21.665 Å, b = 3.231 Å, c = 5.595 Å
   Mg: 2 Se at 2.84 Å
   Mo: 6 Se at 2.51 Å
   W: 6 S at 2.42 Å
   Se: 3 Mo at 2.51 Å, 0 to 1 Mg at 2.84 Å
   S: 3 W at 2.42 Å

6) P1, 291.6 Å³ per formula unit, relative energy 5.8 kcal/mol; a = 3.233 Å, b = 3.233 Å, c = 32.245 Å, α = 87.8 °, β = 87.8 °, γ = 60.0 °
   Mg: 1 S at 2.74 Å, 1 Se at 2.83 Å
   Mo: 6 Se at 2.51 Å
   W: 6 S at 2.42 Å
   Se: 3 Mo at 2.51 Å, 0 to 1 Mg at 2.83 Å
   S: 3 W at 2.42 Å, 0 to 1 Mg at 2.74 Å